# Average voltages against Zn, lowest structures at 0 K (computed, from a machine-learned potential, ±0.13 V)

- VO4: step Zn3V2O8 to Zn2VO4, Zn per unit of it 1.5 to 2, voltage against Zn metal 0.80 V
- VPO5: step VPO5 to ZnVPO5, Zn per unit of it 0 to 1, voltage against Zn metal 1.22 V

# Polymorphs of V2O3 (±3 kJ/mol)

a) R-3c, 49.9 Å³ per formula unit, energy above the lowest 0.0 kJ/mol; a = 4.990 Å, c = 13.881 Å
   V (0.333, 0.667, 0.818): 6 O at 1.97–2.06 Å, 1 V at 2.75 Å
   O (0.333, 0.360, 0.917): 4 V at 1.97–2.06 Å
b) Ia-3, 51.2 Å³ per formula unit, energy above the lowest 3.3 kJ/mol; a = 9.356 Å
   V (0.000, 0.250, 0.467): 6 O at 1.97–2.08 Å
   V (0.750, 0.750, 0.250): 6 O at 2.02 Å
   O (0.346, 0.120, 0.108): 4 V at 1.97–2.08 Å
c) P2_1/c, 54.8 Å³ per formula unit, energy above the lowest 60.1 kJ/mol; a = 3.730 Å, b = 11.729 Å, c = 5.293 Å, β = 108.9 °
   V (0.392, 0.343, 0.332): 5 O at 1.93–2.08 Å
   V (0.159, 0.050, 0.291): 6 O at 1.92–2.12 Å
   O (0.070, 0.892, 0.090): 4 V at 1.98–2.12 Å
   O (0.680, 0.694, 0.038): 3 V at 1.92–1.94 Å
   O (0.671, 0.010, 0.313): 4 V at 1.92–2.11 Å

# Reaction energies between solids at 0 K

2 V2O5 + As2O3 → V4As2O13   -87 ± 30 kJ/mol
4 SiS2 + 3 Nd2S3 → Nd6Si4S17   -84 ± 60 kJ/mol
2 MoO3 + La2O3 → La2Mo2O9   -230 ± 20 kJ/mol
GdCl3 + BaCl2 → BaGdCl5   -9 ± 5 kJ/mol
PbO + 2 K2O → K4PbO3   -147 ± 13 kJ/mol
CsCl + ICl → CsICl2   -34 ± 3 kJ/mol
3 ZrF4 + 5 SrF2 → Sr5Zr3F22   -137 ± 20 kJ/mol
CrO3 + 4 Bi2O3 → CrBi8O15   -154 ± 40 kJ/mol

V2O5 + H2O -> 2 VHO3
Formation energies (kJ/mol): V2O5 -1569.9; H2O -323.1; VHO3 -938.6.
ΔE = 2×(-938.6) − 1×(-1569.9) − 1×(-323.1) ≈ 16 ± 30 kJ/mol

SbCl3 + GaCl3 -> GaSbCl6
Formation energies (kJ/mol): SbCl3 -391; GaCl3 -522; GaSbCl6 -917.
ΔE = 1×(-917) − 1×(-391) − 1×(-522) = -4 ± 6 kJ/mol

3 GeS2 + 2 Sm2S3 -> Sm4Ge3S12
Formation energies (kJ/mol): GeS2 -127.6; Sm2S3 -1152.1; Sm4Ge3S12 -2719.1.
ΔE = 1×(-2719.1) − 3×(-127.6) − 2×(-1152.1) ≈ -32 ± 40 kJ/mol

5 Ce2S3 + Na2S -> 2 NaCe5S8
Formation energies (kJ/mol): Ce2S3 -1189; Na2S -372; NaCe5S8 -3203.
ΔE = 2×(-3203) − 5×(-1189) − 1×(-372) = -89 ± 60 kJ/mol

Hf3N4 + Mn3N2 -> 3 MnHfN2
Formation energies (kJ/mol): Hf3N4 -1191.0; Mn3N2 -170.1; MnHfN2 -480.6.
ΔE = 3×(-480.6) − 1×(-1191.0) − 1×(-170.1) ≈ -81 ± 40 kJ/mol

MnF4 + SnF2 -> MnSnF6
Formation energies (kJ/mol): MnF4 -1109; SnF2 -682; MnSnF6 -2188.
ΔE = 1×(-2188) − 1×(-1109) − 1×(-682) = -397 ± 6 kJ/mol

Au2O3 + Tl2O -> 2 TlAuO2
Formation energies (kJ/mol): Au2O3 -30.8; Tl2O -162.5; TlAuO2 -184.0.
ΔE = 2×(-184.0) − 1×(-30.8) − 1×(-162.5) ≈ -175 ± 13 kJ/mol

K2Te + La2Te3 -> 2 KLaTe2
Formation energies (kJ/mol): K2Te -343; La2Te3 -882; KLaTe2 -654.
ΔE = 2×(-654) − 1×(-343) − 1×(-882) = -83 ± 20 kJ/mol

# Lowest-energy products of mixtures of solids, 0 K

V2O5 + Mo = MoO2 + V2O3   -252 ± 15 kJ/mol
2 CeBr3 + 3 Eu = 2 Ce + 3 EuBr2   -368 ± 20 kJ/mol
PdS2 + Ho2S3: no products of lower energy found
ScI3 + IrI3: no products of lower energy found
CrF3 + SrF2 = SrCrF5   -8 ± 5 kJ/mol
BI3 + Ac = B + AcI3   -601 ± 10 kJ/mol
3 VF5 + 5 Dy = 3 V + 5 DyF3   -3972 ± 40 kJ/mol
3 YBr3 + 3 Pm = Y + 3 PmBr2 + Y2Br3   -108 ± 30 kJ/mol
Pr2S3 + MnS: no products of lower energy found
TaBr5 + Pd: no products of lower energy found

# Bond lengths by coordination number

- V(V)–O: neighbours 4, average length, median 1.72 Å, average length, middle 80% 1.70–1.74 Å, crystals 181, example KAgV2O6
- V(V)–O: neighbours 6, average length, median 1.87 Å, average length, middle 80% 1.85–1.89 Å, crystals 83, example Sr2ScVO6

# Lowest-energy products of mixtures of solids, 0 K

2 V2O5 + 5 Hf = 4 V + 5 HfO2   -2471 ± 40 kJ/mol
FeS + Yb2S3 = FeS2 + 2 YbS   -12 ± 15 kJ/mol
3 PbS2 + 4 Pr = 3 Pb + 2 Pr2S3   -2075 ± 40 kJ/mol
MgS + Sb2S3: no products of lower energy found
ZnTe + OsTe2: no products of lower energy found
SiF4 + HF: no products of lower energy found

# Bond lengths by coordination number

| bond | neighbours | average length, median (Å) | average length, middle 80% (Å) | crystals | example |
| --- | --- | --- | --- | --- | --- |
| V(IV)–O | 4 | 1.79 | 1.73–1.81 | 37 | K4MgV2O7 |
| V(IV)–O | 5 | 1.86 | 1.81–1.95 | 5 | Li3V2P5O18 |
| V(IV)–O | 6 | 1.90 | 1.88–1.95 | 171 | Sr3V2O7 |

# Polymorphs of Li7V3P8O29 (±7 kcal/mol)

1) Cc, 547.9 Å³ per formula unit, energy above the lowest 5.4 kcal/mol
   Li: 4 to 5 O at 1.81–2.33 Å
   V: 6 O at 1.76–2.03 Å
   P: 4 O at 1.48–1.61 Å
   O: 1 to 2 P at 1.48–1.61 Å, 0 to 2 Li at 1.81–2.33 Å, 0 to 1 V at 1.76–2.03 Å
2) C2, 550.1 Å³ per formula unit, energy above the lowest 0.0 kcal/mol
   Li: 4 to 5 O at 1.85–2.29 Å
   V: 6 O at 1.80–2.04 Å
   P: 4 O at 1.48–1.60 Å
   O: 1 to 2 P at 1.48–1.60 Å, 0 to 2 Li at 1.85–2.29 Å, 0 to 1 V at 1.80–2.04 Å
3) Cc, 555.0 Å³ per formula unit, energy above the lowest 4.1 kcal/mol
   Li: 4 O at 1.81–2.43 Å
   V: 6 O at 1.77–2.02 Å
   P: 4 O at 1.46–1.60 Å
   O: 1 to 2 P at 1.46–1.60 Å, 0 to 2 Li at 1.81–2.43 Å, 0 to 1 V at 1.77–2.02 Å

# Polymorphs of Li7V4P6O24 (±6 kcal/mol)

A) P1, 443.9 Å³ per formula unit, relative energy 0.8 kcal/mol
   Li: 3 to 5 O at 1.89–2.49 Å
   V: 6 O at 1.95–2.14 Å
   P: 4 O at 1.51–1.56 Å
   O: 1 P at 1.51–1.56 Å, 1 V at 1.95–2.14 Å, 1 to 2 Li at 1.89–2.49 Å
B) R3, 450.1 Å³ per formula unit, relative energy 0.0 kcal/mol
   Li: 3 to 4 O at 1.90–2.11 Å
   V: 6 O at 1.99–2.15 Å
   P: 4 O at 1.51–1.55 Å
   O: 1 P at 1.51–1.55 Å, 0 to 2 Li at 1.90–2.11 Å, 1 V at 1.99–2.15 Å